## Crystal structures (computed, machine-learned potential, ±0.7 kcal/mol per atom)

MgTm2Se4
Space group I-42d (No. 122), 28 atoms in the conventional cell
Cell: a = 9.370 Å, c = 8.310 Å
Tm ×8 at 0.2266 0.2500 0.6250; neighbours 6 Se at 2.79–2.85 Å
Mg ×4 at 0.0000 0.0000 0.0000; neighbours 4 Se at 2.61 Å
Se ×16 at 0.0488 0.2429 0.3564; neighbours 1 Mg at 2.61 Å, 3 Tm at 2.79–2.85 Å
Volume 182.4 Å³ per formula unit, formation energy -311 kcal/mol
Same arrangement of atoms: MgEr2Se4, MgSc2Se4

MgTm2Se4
Space group Pnma (No. 62), 28 atoms in the conventional cell
Cell: a = 13.866 Å, b = 8.073 Å, c = 6.713 Å
Tm ×4 at 0.5000 0.5000 0.0000; neighbours 6 Se at 2.77–2.84 Å
Tm ×4 at 0.7324 0.2500 0.4943; neighbours 6 Se at 2.79–2.87 Å
Mg ×4 at 0.5960 0.7500 0.4151; neighbours 4 Se at 2.49–2.58 Å
Se ×8 at 0.6714 0.5037 0.2311; neighbours 1 Mg at 2.56 Å, 3 Tm at 2.83–2.87 Å
Se ×4 at 0.5727 0.2500 0.7473; neighbours 1 Mg at 2.58 Å, 3 Tm at 2.79–2.82 Å
Se ×4 at 0.5902 0.7500 0.7865; neighbours 1 Mg at 2.49 Å, 3 Tm at 2.77–2.83 Å
Volume 187.9 Å³ per formula unit, formation energy -314 kcal/mol

MgY2Se4
Space group Pnma (No. 62), 28 atoms in the conventional cell
Cell: a = 13.967 Å, b = 8.133 Å, c = 6.773 Å
Y ×4 at 0.0000 0.0000 0.5000; neighbours 6 Se at 2.80–2.87 Å
Y ×4 at 0.2335 0.7500 0.9946; neighbours 6 Se at 2.83–2.89 Å
Mg ×4 at 0.0952 0.2500 0.9151; neighbours 4 Se at 2.50–2.58 Å
Se ×8 at 0.1709 0.0056 0.7338; neighbours 1 Mg at 2.56 Å, 3 Y at 2.86–2.89 Å
Se ×4 at 0.0721 0.7500 0.2461; neighbours 1 Mg at 2.58 Å, 3 Y at 2.83–2.85 Å
Se ×4 at 0.0901 0.2500 0.2835; neighbours 1 Mg at 2.50 Å, 3 Y at 2.80–2.85 Å
Volume 192.3 Å³ per formula unit, formation energy -320 kcal/mol